## Crystal structure (computed, machine-learned potential, ±0.03 eV per atom)

### Li2In2GeS6
Space group Cc (No. 9), 44 atoms in the conventional cell
Cell: a = 12.148 Å, b = 7.054 Å, c = 12.097 Å, β = 110.22 °
Li ×4 at 0.7932 0.7915 0.8377; neighbours 4 S at 2.50–2.58 Å
Li ×4 at 0.4998 0.1019 0.4969; neighbours 4 S at 2.49–2.54 Å
In ×4 at 0.4785 0.4051 0.1872; neighbours 4 S at 2.46–2.50 Å
In ×4 at 0.6566 0.5746 0.4934; neighbours 4 S at 2.47–2.49 Å
Ge ×4 at 0.7266 0.7349 0.2491; neighbours 4 S at 2.18 Å
S ×4 at 0.4849 0.2527 0.0067; neighbours 2 In at 2.46 Å, 2 Li at 2.51 Å
S ×4 at 0.1053 0.2236 0.8787; neighbours 2 In at 2.47 Å, 2 Li at 2.54 Å
S ×4 at 0.5354 0.7458 0.1919; neighbours 1 Ge at 2.18 Å, 1 Li at 2.49 Å, 1 In at 2.50 Å
S ×4 at 0.2976 0.9795 0.1964; neighbours 1 Ge at 2.19 Å, 1 In at 2.49 Å, 1 Li at 2.58 Å
S ×4 at 0.7758 0.9871 0.1708; neighbours 1 Ge at 2.19 Å, 1 In at 2.47 Å, 1 Li at 2.50 Å
S ×4 at 0.3025 0.2623 0.4407; neighbours 1 Ge at 2.19 Å, 1 In at 2.47 Å, 1 Li at 2.52 Å
Volume 243.2 Å³ per formula unit, formation energy -10.36 eV per formula unit